Relaxed crystal structure (computed, ±3 kJ/mol per atom)

### K2SrNb5O15
Space group Cm (No. 8), 92 atoms in the conventional cell
Cell: a = 17.825 Å, b = 17.509 Å, c = 3.990 Å, β = 90.09 °
K ×4; neighbours 11 O at 2.69–3.49 Å
K ×2; neighbours 13 O at 2.70–3.35 Å
K ×2; neighbours 15 O at 2.79–3.47 Å
Sr ×4; neighbours 12 O at 2.56–2.93 Å
Nb ×2; neighbours 6 O at 1.79–2.20 Å
Nb ×2; neighbours 6 O at 1.79–2.20 Å
Nb ×4; neighbours 6 O at 1.83–2.17 Å
Nb ×4; neighbours 6 O at 1.85–2.20 Å
Nb ×4; neighbours 6 O at 1.85–2.17 Å
Nb ×4; neighbours 6 O at 1.83–2.17 Å
O ×4; neighbours 2 Nb at 1.83–2.17 Å, 1 Sr at 2.67 Å, 1 K at 3.26 Å
O ×4; neighbours 2 Nb at 1.85–2.17 Å, 1 Sr at 2.70 Å, 2 K at 3.12–3.41 Å
O ×4; neighbours 2 Nb at 1.85–2.17 Å, 1 Sr at 2.69 Å, 2 K at 3.15–3.47 Å
O ×4; neighbours 2 Nb at 1.83–2.17 Å, 1 Sr at 2.76 Å, 1 K at 3.10 Å
O ×4; neighbours 2 Nb at 1.87–2.01 Å, 2 K at 2.85–3.03 Å
O ×4; neighbours 2 Nb at 1.93–1.96 Å, 2 K at 2.85–2.98 Å
O ×4; neighbours 2 Nb at 1.85–2.02 Å, 2 K at 2.76–2.88 Å
O ×4; neighbours 2 Nb at 1.92 Å, 2 K at 2.83–2.97 Å
O ×2; neighbours 2 Nb at 1.79–2.20 Å, 2 K at 2.95 Å
O ×2; neighbours 2 Nb at 1.79–2.20 Å, 2 K at 3.02–3.09 Å
O ×4; neighbours 2 Nb at 1.90–2.03 Å, 2 K at 2.69–2.81 Å
O ×2; neighbours 2 Nb at 1.94 Å, 2 K at 2.79–2.99 Å
O ×2; neighbours 2 Nb at 1.97 Å, 2 K at 2.70–2.81 Å
O ×4; neighbours 2 Nb at 1.94–1.99 Å, 2 Sr at 2.76–2.93 Å, 2 K at 3.20–3.44 Å
O ×4; neighbours 2 Nb at 2.17–2.20 Å, 2 Sr at 2.70–2.83 Å, 2 K at 3.25–3.35 Å
O ×4; neighbours 2 Nb at 1.96–2.12 Å, 2 Sr at 2.56–2.68 Å, 1 K at 3.49 Å
O ×4; neighbours 2 Nb at 1.97–2.05 Å, 2 Sr at 2.58–2.71 Å
Volume 311.3 Å³ per formula unit, formation energy -6217 kJ/mol